Crystal structures (computed, ±3 kJ/mol per atom)

Nb2P4O15
Space group P-1 (No. 2), 42 atoms in the conventional cell
Cell: a = 6.656 Å, b = 8.379 Å, c = 10.990 Å, α = 74.38 °, β = 89.43 °, γ = 89.62 °
Nb ×2 at 0.7464 0.7032 0.8507; neighbours 6 O at 1.69–2.26 Å
Nb ×2 at 0.2390 0.2940 0.6544; neighbours 6 O at 1.69–2.27 Å
P ×2 at 0.1220 0.9141 0.6203; neighbours 4 O at 1.47–1.57 Å
P ×2 at 0.4420 0.6803 0.6021; neighbours 4 O at 1.50–1.58 Å
P ×2 at 0.0603 0.6823 0.0963; neighbours 4 O at 1.50–1.58 Å
P ×2 at 0.6228 0.0842 0.8783; neighbours 4 O at 1.47–1.57 Å
O ×2 at 0.3220 0.5262 0.6576; neighbours 1 P at 1.50 Å, 1 Nb at 2.04 Å
O ×2 at 0.5622 0.6614 0.9619; neighbours 1 Nb at 1.69 Å
O ×2 at 0.0322 0.3359 0.5629; neighbours 1 Nb at 1.69 Å
O ×2 at 0.4974 0.7954 0.2150; neighbours 1 P at 1.47 Å, 1 Nb at 2.27 Å
O ×2 at 0.4479 0.3213 0.5175; neighbours 1 P at 1.50 Å, 1 Nb at 2.01 Å
O ×2 at 0.0219 0.3211 0.0300; neighbours 1 P at 1.50 Å, 1 Nb at 2.01 Å
O ×2 at 0.5776 0.7238 0.6975; neighbours 1 P at 1.51 Å, 1 Nb at 2.00 Å
O ×2 at 0.9011 0.7288 0.1796; neighbours 1 P at 1.51 Å, 1 Nb at 2.00 Å
O ×2 at 0.9999 0.7904 0.7104; neighbours 1 P at 1.47 Å, 1 Nb at 2.26 Å
O ×2 at 0.1750 0.5281 0.1609; neighbours 1 P at 1.50 Å, 1 Nb at 2.04 Å
O ×2 at 0.7890 0.1673 0.9406; neighbours 2 P at 1.57 Å
O ×1 at 0.0000 0.0000 0.5000; neighbours 2 P at 1.56 Å
O ×2 at 0.7267 0.9520 0.8308; neighbours 1 P at 1.51 Å, 1 Nb at 2.04 Å
O ×2 at 0.2923 0.8322 0.5570; neighbours 2 P at 1.57 Å
O ×2 at 0.2206 0.0451 0.6700; neighbours 1 P at 1.51 Å, 1 Nb at 2.05 Å
O ×1 at 0.5000 0.0000 0.0000; neighbours 2 P at 1.56 Å
Volume 295.1 Å³ per formula unit, formation energy -5209 kJ/mol

Nb2P3O12
Space group P2_1/c (No. 14), 68 atoms in the conventional cell
Cell: a = 8.667 Å, b = 8.813 Å, c = 14.707 Å, β = 125.46 °
Nb ×4 at 0.3719 0.5338 0.1199; neighbours 6 O at 1.96–2.08 Å
Nb ×4 at 0.8645 0.4653 0.6188; neighbours 6 O at 1.93–1.98 Å
P ×4 at 0.2473 0.6191 0.6454; neighbours 4 O at 1.51–1.53 Å
P ×4 at 0.5372 0.7510 0.0070; neighbours 4 O at 1.50–1.55 Å
P ×4 at 0.9657 0.8831 0.3579; neighbours 4 O at 1.50–1.54 Å
O ×4 at 0.5354 0.8679 0.4335; neighbours 1 P at 1.50 Å, 1 Nb at 2.03 Å
O ×4 at 0.1901 0.3861 0.1257; neighbours 1 P at 1.50 Å, 1 Nb at 2.08 Å
O ×4 at 0.6343 0.3568 0.5687; neighbours 1 P at 1.55 Å, 1 Nb at 1.93 Å
O ×4 at 0.4737 0.1899 0.4007; neighbours 1 P at 1.51 Å, 1 Nb at 2.06 Å
O ×4 at 0.9094 0.0747 0.8411; neighbours 1 P at 1.53 Å, 1 Nb at 1.94 Å
O ×4 at 0.2834 0.7130 0.1678; neighbours 1 P at 1.51 Å, 1 Nb at 2.05 Å
O ×4 at 0.7172 0.6512 0.5601; neighbours 1 P at 1.54 Å, 1 Nb at 1.94 Å
O ×4 at 0.1819 0.9210 0.0269; neighbours 1 P at 1.53 Å, 1 Nb at 1.98 Å
O ×4 at 0.0790 0.4932 0.2362; neighbours 1 P at 1.54 Å, 1 Nb at 1.93 Å
O ×4 at 0.8434 0.4292 0.0373; neighbours 1 P at 1.52 Å, 1 Nb at 1.98 Å
O ×4 at 0.5784 0.0221 0.7730; neighbours 1 P at 1.53 Å, 1 Nb at 1.96 Å
O ×4 at 0.9868 0.7239 0.3239; neighbours 1 P at 1.54 Å, 1 Nb at 1.97 Å
Volume 228.8 Å³ per formula unit, formation energy -4314 kJ/mol

NbPO5
Space group Pna2_1 (No. 33), 28 atoms in the conventional cell
Cell: a = 11.284 Å, b = 6.674 Å, c = 5.314 Å
Nb ×4 at 0.0632 0.8296 0.5023; neighbours 6 O at 1.81–2.07 Å
P ×4 at 0.3456 0.0281 0.4816; neighbours 4 O at 1.51–1.53 Å
O ×4 at 0.8649 0.3752 0.2246; neighbours 1 P at 1.53 Å, 1 Nb at 1.98 Å
O ×4 at 0.6207 0.8322 0.1933; neighbours 1 P at 1.51 Å, 1 Nb at 2.07 Å
O ×4 at 0.2857 0.4731 0.9995; neighbours 1 P at 1.53 Å, 1 Nb at 1.96 Å
O ×4 at 0.5053 0.5185 0.7576; neighbours 2 Nb at 1.81–1.97 Å
O ×4 at 0.0821 0.3346 0.9935; neighbours 1 P at 1.53 Å, 1 Nb at 1.97 Å
Volume 100.0 Å³ per formula unit, formation energy -1828 kJ/mol

NbPO5
Space group P2_12_12_1 (No. 19), 28 atoms in the conventional cell
Cell: a = 5.282 Å, b = 6.650 Å, c = 11.243 Å
Nb ×4 at 0.2530 0.9199 0.4363; neighbours 6 O at 1.82–2.05 Å
P ×4 at 0.2671 0.7201 0.1544; neighbours 4 O at 1.51–1.53 Å
O ×4 at 0.2281 0.7749 0.2852; neighbours 1 P at 1.53 Å, 1 Nb at 1.96 Å
O ×4 at 0.5651 0.9259 0.8849; neighbours 1 P at 1.51 Å, 1 Nb at 2.05 Å
O ×4 at 0.0225 0.7263 0.5124; neighbours 2 Nb at 1.82–1.97 Å
O ×4 at 0.2477 0.0866 0.5813; neighbours 1 P at 1.53 Å, 1 Nb at 1.97 Å
O ×4 at 0.9683 0.3709 0.6414; neighbours 1 P at 1.53 Å, 1 Nb at 2.00 Å
Volume 98.7 Å³ per formula unit, formation energy -1829 kJ/mol

Nb2P4O15
Space group P2_1 (No. 4), 42 atoms in the conventional cell
Cell: a = 8.388 Å, b = 6.599 Å, c = 10.837 Å, β = 106.02 °
Nb ×2 at 0.2185 0.7854 0.3987; neighbours 6 O at 1.69–2.30 Å
Nb ×2 at 0.1939 0.8066 0.9020; neighbours 6 O at 1.69–2.26 Å
P ×2 at 0.8078 0.6042 0.8412; neighbours 4 O at 1.50–1.58 Å
P ×2 at 0.5875 0.9217 0.8917; neighbours 4 O at 1.47–1.57 Å
P ×2 at 0.4164 0.1582 0.6485; neighbours 4 O at 1.47–1.57 Å
P ×2 at 0.1716 0.4792 0.6417; neighbours 4 O at 1.50–1.58 Å
O ×2 at 0.1705 0.6205 0.2745; neighbours 1 Nb at 1.69 Å
O ×2 at 0.1554 0.0248 0.8174; neighbours 1 Nb at 1.69 Å
O ×2 at 0.9622 0.7223 0.9035; neighbours 1 P at 1.50 Å, 1 Nb at 2.03 Å
O ×2 at 0.7988 0.5398 0.7059; neighbours 1 P at 1.51 Å, 1 Nb at 2.01 Å
O ×2 at 0.7788 0.4295 0.9227; neighbours 1 P at 1.51 Å, 1 Nb at 2.02 Å
O ×2 at 0.6518 0.7490 0.8181; neighbours 2 P at 1.57 Å
O ×2 at 0.7217 0.0124 0.9937; neighbours 1 P at 1.47 Å, 1 Nb at 2.26 Å
O ×2 at 0.4445 0.8308 0.9310; neighbours 1 P at 1.50 Å, 1 Nb at 2.04 Å
O ×2 at 0.5226 0.0820 0.7833; neighbours 2 P at 1.56 Å
O ×2 at 0.5327 0.2666 0.5861; neighbours 1 P at 1.51 Å, 1 Nb at 2.05 Å
O ×2 at 0.3119 0.9993 0.5711; neighbours 1 P at 1.47 Å, 1 Nb at 2.30 Å
O ×2 at 0.3152 0.3226 0.7002; neighbours 2 P at 1.57 Å
O ×2 at 0.1698 0.6195 0.7504; neighbours 1 P at 1.50 Å, 1 Nb at 2.02 Å
O ×2 at 0.2257 0.5836 0.5362; neighbours 1 P at 1.51 Å, 1 Nb at 1.99 Å
O ×2 at 0.0125 0.3641 0.5902; neighbours 1 P at 1.50 Å, 1 Nb at 2.04 Å
Volume 288.3 Å³ per formula unit, formation energy -5214 kJ/mol

NbPO5
Space group P-1 (No. 2), 14 atoms in the conventional cell
Cell: a = 4.745 Å, b = 5.664 Å, c = 6.799 Å, α = 92.18 °, β = 106.23 °, γ = 112.89 °
Nb ×2 at 0.3889 0.2166 0.4656; neighbours 7 O at 1.80–2.43 Å
P ×2 at 0.7637 0.9932 0.0675; neighbours 5 O at 1.55–1.79 Å, 1 P at 2.45 Å
O ×2 at 0.3261 0.4833 0.6071; neighbours 2 Nb at 1.90–1.92 Å
O ×2 at 0.3644 0.7929 0.0024; neighbours 2 P at 1.59–1.70 Å
O ×2 at 0.1364 0.9953 0.6944; neighbours 1 P at 1.55 Å, 2 Nb at 2.21–2.33 Å
O ×2 at 0.1759 0.1871 0.0916; neighbours 2 P at 1.62–1.79 Å, 1 Nb at 2.43 Å
O ×2 at 0.2890 0.8349 0.3559; neighbours 2 Nb at 1.80–2.08 Å
Volume 79.7 Å³ per formula unit, formation energy -1613 kJ/mol

NbP4O12
Space group Pbcn (No. 60), 68 atoms in the conventional cell
Cell: a = 12.737 Å, b = 7.220 Å, c = 9.029 Å
Nb ×4 at 0.5000 0.7377 0.7500; neighbours 8 O at 2.02–2.29 Å
P ×8 at 0.3532 0.0004 0.5112; neighbours 4 O at 1.48–1.60 Å
P ×8 at 0.1339 0.8894 0.5572; neighbours 4 O at 1.47–1.59 Å
O ×8 at 0.8401 0.6837 0.8916; neighbours 2 P at 1.59 Å
O ×8 at 0.4141 0.0356 0.3743; neighbours 1 P at 1.48 Å, 1 Nb at 2.27 Å
O ×8 at 0.7646 0.0445 0.5313; neighbours 2 P at 1.58 Å
O ×8 at 0.1126 0.0023 0.6898; neighbours 1 P at 1.47 Å, 1 Nb at 2.29 Å
O ×8 at 0.0520 0.8747 0.4407; neighbours 1 P at 1.48 Å, 1 Nb at 2.02 Å
O ×8 at 0.3873 0.8470 0.6099; neighbours 1 P at 1.49 Å, 1 Nb at 2.07 Å
Volume 207.6 Å³ per formula unit, formation energy -3980 kJ/mol

NbPO5
Space group P4/nmm (No. 129), 14 atoms in the conventional cell, origin choice 2
Cell: a = 6.404 Å, c = 4.078 Å
Nb ×2 at 0.2500 0.2500 0.2176; neighbours 6 O at 1.75–2.33 Å
P ×2 at 0.7500 0.2500 0.5000; neighbours 4 O at 1.52 Å
O ×8 at 0.7500 0.0557 0.7155; neighbours 1 P at 1.52 Å, 1 Nb at 1.98 Å
O ×2 at 0.7500 0.7500 0.2119; neighbours 2 Nb at 1.75–2.33 Å
Volume 83.6 Å³ per formula unit, formation energy -1842 kJ/mol
Same arrangement of atoms: TaPO5